Crystal structures (computed, ±0.03 eV per atom)

Sr3MgCo2S2O5
Space group I-4m2 (No. 119), 26 atoms in the conventional cell
Cell: a = 3.840 Å, c = 27.240 Å
Sr ×2 at 0.5000 0.0000 0.7500; neighbours 12 O at 2.72–2.88 Å
Sr ×4 at 0.0000 0.5000 0.3873; neighbours 4 O at 2.49 Å, 4 S at 3.11 Å
Mg ×2 at 0.5000 0.5000 0.5000; neighbours 4 S at 2.47 Å
Co ×4 at 0.5000 0.0000 0.3190; neighbours 5 O at 1.88–1.94 Å
S ×4 at 0.5000 0.0000 0.4431; neighbours 2 Mg at 2.47 Å, 4 Sr at 3.11 Å
O ×4 at 0.0000 0.0000 0.3280; neighbours 2 Co at 1.94 Å, 4 Sr at 2.51–2.86 Å
O ×4 at 0.5000 0.5000 0.3288; neighbours 2 Co at 1.94 Å, 4 Sr at 2.49–2.88 Å
O ×2 at 0.0000 0.5000 0.7500; neighbours 2 Co at 1.88 Å, 4 Sr at 2.72 Å
Volume 200.9 Å³ per formula unit, formation energy -26.96 eV per formula unit

MgCo5SbO8
Space group P-1 (No. 2), 15 atoms in the conventional cell
Cell: a = 6.028 Å, b = 6.110 Å, c = 6.140 Å, α = 66.08 °, β = 62.08 °, γ = 60.68 °
Mg ×1 at 0.0000 0.5000 0.5000; neighbours 6 O at 2.10–2.20 Å
Co ×2 at 0.0724 0.7735 0.0382; neighbours 3 O at 1.88–2.00 Å, 1 Co at 2.37 Å
Co ×1 at 0.5000 0.5000 0.5000; neighbours 6 O at 2.01–2.19 Å
Co ×1 at 0.5000 0.0000 0.5000; neighbours 6 O at 2.07–2.12 Å
Co ×1 at 0.5000 0.0000 0.0000; neighbours 6 O at 2.06–2.44 Å
Sb ×1 at 0.0000 0.0000 0.5000; neighbours 6 O at 1.97–2.00 Å
O ×2 at 0.2382 0.1983 0.2839; neighbours 1 Sb at 1.98 Å, 2 Co at 2.06–2.12 Å, 1 Mg at 2.20 Å
O ×2 at 0.2540 0.7824 0.6900; neighbours 3 Co at 1.88–2.09 Å, 1 Sb at 1.97 Å
O ×2 at 0.2233 0.7407 0.2845; neighbours 3 Co at 2.00–2.44 Å, 1 Sb at 2.00 Å, 1 Mg at 2.10 Å
O ×2 at 0.7352 0.7349 0.2751; neighbours 4 Co at 1.93–2.29 Å, 1 Mg at 2.17 Å
Volume 169.6 Å³ per formula unit, formation energy -20.83 eV per formula unit

MgCo5SbO12
Space group P31m (No. 157), 19 atoms in the conventional cell
Cell: a = 4.922 Å, c = 9.103 Å
Mg ×1 at 0.0000 0.0000 0.2576; neighbours 6 O at 2.11–2.13 Å
Co ×3 at 0.0000 0.6653 0.5210; neighbours 6 O at 1.84–1.97 Å
Co ×2 at 0.6667 0.3333 0.9955; neighbours 6 O at 1.89–1.92 Å
Sb ×1 at 0.0000 0.0000 0.9472; neighbours 6 O at 1.94–2.06 Å
O ×3 at 0.0000 0.6858 0.0964; neighbours 2 Co at 1.92 Å, 1 Sb at 2.06 Å, 1 Mg at 2.13 Å
O ×3 at 0.3720 0.0000 0.8774; neighbours 2 Co at 1.89 Å, 1 Sb at 1.94 Å
O ×3 at 0.0000 0.3208 0.4113; neighbours 3 Co at 1.90–1.97 Å, 1 Mg at 2.11 Å
O ×2 at 0.3333 0.6667 0.6141; neighbours 3 Co at 1.84 Å
O ×1 at 0.0000 0.0000 0.6238; neighbours 3 Co at 1.90 Å
Volume 191.0 Å³ per formula unit, formation energy -26.06 eV per formula unit